Relaxed crystal structures (computed, ±0.05 eV/atom)

### AgInS2
Space group P-6m2 (No. 187), 4 atoms in the conventional cell
Cell: a = 4.459 Å, c = 5.303 Å
In ×1; neighbours 5 S at 2.57–2.65 Å
Ag ×1; neighbours 5 S at 2.57–2.65 Å
S ×1; neighbours 3 Ag at 2.57 Å, 2 In at 2.65 Å
S ×1; neighbours 3 In at 2.57 Å, 2 Ag at 2.65 Å
Volume 91.3 Å³ per formula unit, formation energy -0.294 eV/atom
Same arrangement of atoms: Al2CO

### CuNd3GeSe7
Space group P6_3 (No. 173), 24 atoms in the conventional cell
Cell: a = 10.479 Å, c = 6.018 Å
Nd ×6; neighbours 8 Se at 2.92–3.23 Å
Cu ×2; neighbours 3 Se at 2.37 Å
Ge ×2; neighbours 4 Se at 2.31–2.36 Å
Se ×2; neighbours 1 Ge at 2.31 Å, 3 Nd at 3.11 Å
Se ×6; neighbours 1 Ge at 2.36 Å, 3 Nd at 2.97–3.14 Å
Se ×6; neighbours 1 Cu at 2.37 Å, 4 Nd at 2.92–3.23 Å
Volume 286.2 Å³ per formula unit, formation energy -1.566 eV/atom
Same arrangement of atoms: CuHo3SiS7, CuNd3SiSe7, CuLa3SnS7, CuNd3SiS7

### Ce10Ni3Sn3
Space group Fmm2 (No. 42), 64 atoms in the conventional cell
Cell: a = 11.391 Å, b = 13.366 Å, c = 11.590 Å
Ce ×16; neighbours 2 Ni at 3.02–3.03 Å, 3 Sn at 3.18–3.38 Å, 11 Ce at 3.38–4.65 Å
Ce ×8; neighbours 3 Ni at 2.98–3.22 Å, 2 Sn at 3.30 Å, 11 Ce at 3.43–4.30 Å
Ce ×8; neighbours 2 Ni at 2.92 Å, 3 Sn at 3.20–3.45 Å, 11 Ce at 3.56–4.65 Å
Ce ×8; neighbours 3 Ni at 2.99–3.53 Å, 3 Sn at 3.30–3.35 Å, 8 Ce at 3.43–3.80 Å
Ni ×8; neighbours 1 Ni at 2.71 Å, 8 Ce at 2.92–3.53 Å
Ni ×4; neighbours 1 Sn at 2.89 Å, 8 Ce at 3.02–3.22 Å
Sn ×4; neighbours 1 Ni at 2.89 Å, 8 Ce at 3.18–3.30 Å
Sn ×8; neighbours 10 Ce at 3.30–3.45 Å
Volume 441.1 Å³ per formula unit, formation energy -0.493 eV/atom